## Mixtures of solids and their lowest-energy products at 0 K (computed)

8 FeF3 + 6 Pu -> 5 Fe + 3 FeF2 + 6 PuF3
Formation energies (eV): FeF3 −10.328; Pu 0.000; Fe 0.000; FeF2 −7.400; PuF3 −16.444.
ΔE = 5×(0.000) + 3×(−7.400) + 6×(−16.444) − 8×(−10.328) − 6×(0.000) ≈ −38.24 ± 0.7 eV

3 GeSe2 + 4 In -> 3 Ge + 2 In2Se3
Formation energies (eV): GeSe2 −0.971; In 0.000; Ge 0.000; In2Se3 −3.296.
ΔE = 3×(0.000) + 2×(−3.296) − 3×(−0.971) − 4×(0.000) ≈ −3.68 ± 0.5 eV

HgSe + MgSe: no products of lower energy found

5 MgI2 + 4 Pr -> 5 Mg + 2 Pr2I5
Formation energies (eV): MgI2 −3.808; Pr 0.000; Mg 0.000; Pr2I5 −11.202.
ΔE = 5×(0.000) + 2×(−11.202) − 5×(−3.808) − 4×(0.000) ≈ −3.36 ± 0.4 eV

TlBr3 + HfBr4: no products of lower energy found

Dy2Te3 + 27 Zn -> 2 DyZn12 + 3 ZnTe
Formation energies (eV): Dy2Te3 −8.2651; Zn 0.0000; DyZn12 −2.4385; ZnTe −1.2143.
ΔE = 2×(−2.4385) + 3×(−1.2143) − 1×(−8.2651) − 27×(0.0000) ≈ −0.25 ± 1.2 eV

ZnO + In2O3: no products of lower energy found

SnCl2 + Cr -> Sn + CrCl2
Formation energies (eV): SnCl2 −3.46; Cr 0.00; Sn 0.00; CrCl2 −4.18.
ΔE = 1×(0.00) + 1×(−4.18) − 1×(−3.46) − 1×(0.00) = −0.72 ± 0.08 eV

* * *

## LiFe5O5F polymorphs (±1.9 kcal/mol)

a) Amm2, 137.5 Å³ per formula unit, energy above the lowest 0.0 kcal/mol
   Li: 3 F at 1.98–2.03 Å, 2 O at 2.12 Å
   Fe: 5 O at 1.94–2.23 Å
   Fe: 5 O at 1.97–2.20 Å
   Fe: 4 O at 1.97–2.17 Å, 1 F at 2.19 Å
   O: 5 Fe at 1.97–2.22 Å
   O: 4 Fe at 1.97–2.23 Å, 1 Li at 2.12 Å
   O: 5 Fe at 1.94–2.20 Å
   F: 3 Li at 1.98–2.03 Å, 2 Fe at 2.19 Å
b) Pm, 137.4 Å³ per formula unit, energy above the lowest 0.0 kcal/mol
   Li: 3 F at 1.98–2.03 Å, 2 O at 2.12 Å
   Fe: 5 O at 1.94–2.23 Å
   Fe: 5 O at 1.96–2.20 Å
   Fe: 4 O at 1.96–2.17 Å, 1 F at 2.19 Å
   O: 5 Fe at 1.96–2.22 Å
   O: 4 Fe at 1.96–2.23 Å, 1 Li at 2.12 Å
   O: 5 Fe at 1.94–2.20 Å
   F: 3 Li at 1.98–2.03 Å, 2 Fe at 2.19 Å

* * *

## LiFe2OF3 polymorphs (±5 kJ/mol)

1) P2_1, 78.0 Å³ per formula unit, energy above the lowest 30.0 kJ/mol
   Li: 4 to 6 F at 1.99–2.14 Å, 0 to 2 O at 2.03–2.05 Å
   Fe: 1 to 2 O at 1.86–2.06 Å, 3 to 4 F at 1.96–2.22 Å
   O: 3 Fe at 1.86–2.06 Å, 1 Li at 2.03–2.05 Å
   F: 1 to 2 Li at 1.99–2.14 Å, 2 to 3 Fe at 1.96–2.22 Å

2) P-3m1, 79.3 Å³ per formula unit, energy above the lowest 5.3 kJ/mol
   Li: 1 O at 1.84 Å, 3 F at 1.91 Å
   Fe: 4 to 6 F at 2.10–2.24 Å, 0 to 2 O at 1.93 Å
   O: 1 Li at 1.84 Å, 3 Fe at 1.93 Å
   F: 1 Li at 1.91 Å, 3 Fe at 2.10–2.24 Å

3) P4_3, 74.8 Å³ per formula unit, energy above the lowest 34.7 kJ/mol
   Li: 5 F at 1.94–2.06 Å, 1 O at 2.11 Å
   Fe: 2 O at 1.89–2.30 Å, 3 to 4 F at 1.94–2.25 Å
   O: 4 Fe at 1.89–2.30 Å, 1 Li at 2.11 Å
   F: 1 to 2 Li at 1.94–2.06 Å, 2 to 3 Fe at 1.94–2.25 Å

4) P1, 76.2 Å³ per formula unit, energy above the lowest 26.7 kJ/mol
   Li: 0 to 2 O at 1.89–2.42 Å, 4 to 6 F at 1.87–2.32 Å
   Fe: 1 to 3 O at 1.85–2.27 Å, 3 to 5 F at 1.96–2.47 Å
   O: 3 to 4 Fe at 1.85–2.27 Å, 0 to 1 Li at 1.89–2.42 Å
   F: 1 to 4 Fe at 1.96–2.47 Å, 0 to 3 Li at 1.87–2.32 Å

5) C2/m, 75.9 Å³ per formula unit, energy above the lowest 21.6 kJ/mol
   Li: 0 to 2 O at 1.90 Å, 4 to 6 F at 1.91–2.22 Å
   Fe: 1 to 2 O at 1.91–1.95 Å, 4 to 5 F at 2.01–2.39 Å
   O: 1 Li at 1.90 Å, 3 Fe at 1.91–1.95 Å
   F: 1 to 2 Li at 1.91–2.22 Å, 3 Fe at 2.01–2.39 Å

6) Pnma, 79.1 Å³ per formula unit, energy above the lowest 0.0 kJ/mol
   Li: 1 O at 1.85 Å, 3 F at 1.89–1.92 Å
   Fe: 1 to 2 O at 1.94–1.96 Å, 4 to 5 F at 2.01–2.25 Å
   O: 1 Li at 1.85 Å, 3 Fe at 1.94–1.96 Å
   F: 1 Li at 1.89–1.92 Å, 3 Fe at 2.01–2.25 Å

* * *

## Relaxed crystal structures (±0.05 eV/atom)

MgFe8O14F2
Space group P1 (No. 1), 25 atoms in the conventional cell
Cell: a = 4.686 Å, b = 4.742 Å, c = 11.513 Å, α = 89.99 °, β = 90.00 °, γ = 89.99 °
Mg ×1 at 0.5121 0.0158 0.1267; neighbours 1 F at 1.85 Å, 5 O at 1.94–2.05 Å
Fe ×1 at 0.0056 0.9795 0.9835; neighbours 5 O at 1.87–2.07 Å, 1 F at 2.21 Å
Fe ×1 at 0.0167 0.0111 0.7462; neighbours 6 O at 1.84–2.15 Å
Fe ×1 at 0.9780 0.9743 0.5067; neighbours 5 O at 1.84–1.96 Å, 1 F at 2.24 Å
Fe ×1 at 0.0101 0.9854 0.2702; neighbours 5 O at 1.88–2.04 Å, 1 F at 2.20 Å
Fe ×1 at 0.5119 0.4939 0.8771; neighbours 6 O at 1.96–2.09 Å
Fe ×1 at 0.5190 0.5028 0.3744; neighbours 5 O at 1.95–2.08 Å, 1 F at 2.05 Å
Fe ×1 at 0.4323 0.5221 0.1263; neighbours 5 O at 1.88–2.02 Å, 1 F at 2.31 Å
Fe ×1 at 0.5129 0.5092 0.6333; neighbours 5 O at 1.75–2.13 Å, 1 F at 1.95 Å
O ×1 at 0.1880 0.7951 0.8602; neighbours 3 Fe at 1.85–2.09 Å
O ×1 at 0.1801 0.7836 0.3924; neighbours 3 Fe at 1.86–2.08 Å
O ×1 at 0.1551 0.8075 0.1267; neighbours 3 Fe at 1.88–1.97 Å, 1 Mg at 1.94 Å
O ×1 at 0.1841 0.8141 0.6263; neighbours 3 Fe at 1.84–2.11 Å
O ×1 at 0.6599 0.7337 0.0057; neighbours 3 Fe at 1.99–2.02 Å, 1 Mg at 2.05 Å
O ×1 at 0.6915 0.6914 0.7436; neighbours 3 Fe at 1.75–2.15 Å
O ×1 at 0.6816 0.6841 0.5113; neighbours 3 Fe at 1.81–1.96 Å
O ×1 at 0.6603 0.7344 0.2471; neighbours 3 Fe at 1.95–2.04 Å, 1 Mg at 2.05 Å
O ×1 at 0.3308 0.2722 0.0042; neighbours 3 Fe at 1.90–2.07 Å, 1 Mg at 2.05 Å
O ×1 at 0.3265 0.3104 0.7444; neighbours 3 Fe at 1.81–2.03 Å
O ×1 at 0.3310 0.2728 0.2497; neighbours 3 Fe at 1.91–2.04 Å, 1 Mg at 2.05 Å
O ×1 at 0.8284 0.2006 0.8642; neighbours 3 Fe at 1.85–2.04 Å
O ×1 at 0.8239 0.1833 0.6260; neighbours 3 Fe at 1.84–2.13 Å
O ×1 at 0.8184 0.1941 0.3896; neighbours 3 Fe at 1.86–2.04 Å
F ×1 at 0.3204 0.3025 0.5098; neighbours 3 Fe at 1.95–2.24 Å
F ×1 at 0.8351 0.2397 0.1269; neighbours 1 Mg at 1.85 Å, 3 Fe at 2.20–2.31 Å
Volume 255.8 Å³ per formula unit, formation energy −1.596 eV/atom

Na2CuO2
Space group Immm (No. 71), 10 atoms in the conventional cell
Cell: a = 2.939 Å, b = 4.441 Å, c = 9.912 Å
Na ×4 at 0.5000 0.5000 0.6910; neighbours 4 O at 2.29 Å
Cu ×2 at 0.5000 0.5000 0.0000; neighbours 4 O at 1.96 Å
O ×4 at 0.0000 0.5000 0.8686; neighbours 2 Cu at 1.96 Å, 4 Na at 2.29 Å
Volume 64.7 Å³ per formula unit, formation energy −1.268 eV/atom

Li5AuO4
Space group C2/m (No. 12), 20 atoms in the conventional cell
Cell: a = 4.665 Å, b = 9.443 Å, c = 4.656 Å, β = 102.43 °
Li ×4 at 0.0000 0.7900 0.5000; neighbours 4 O at 1.93–1.97 Å
Li ×4 at 0.5000 0.7795 0.0000; neighbours 4 O at 1.93–1.94 Å
Li ×2 at 0.0000 0.0000 0.0000; neighbours 4 O at 2.03 Å
Au ×2 at 0.0000 0.5000 0.5000; neighbours 4 O at 2.00 Å
O ×8 at 0.7432 0.8533 0.7491; neighbours 5 Li at 1.93–2.03 Å, 1 Au at 2.00 Å
Volume 100.1 Å³ per formula unit, formation energy −1.702 eV/atom

Ba3Ga2N4
Space group Pnna (No. 52), 36 atoms in the conventional cell
Cell: a = 6.181 Å, b = 10.479 Å, c = 10.006 Å
Ba ×4 at 0.7500 0.5000 0.5948; neighbours 6 N at 2.79–3.04 Å
Ba ×8 at 0.8896 0.8444 0.5870; neighbours 6 N at 2.61–3.35 Å
Ga ×4 at 0.3369 0.7500 0.7500; neighbours 4 N at 2.01–2.04 Å
Ga ×4 at 0.7500 0.0000 0.2296; neighbours 4 N at 1.97–2.01 Å
N ×8 at 0.9808 0.5958 0.1714; neighbours 2 Ga at 2.01 Å, 4 Ba at 2.72–3.04 Å
N ×8 at 0.6396 0.6471 0.3728; neighbours 2 Ga at 1.97–2.04 Å, 5 Ba at 2.61–3.35 Å
Volume 162.0 Å³ per formula unit, formation energy −0.692 eV/atom

AgPF6
Space group Fm-3m (No. 225), 32 atoms in the conventional cell
Cell: a = 8.133 Å
Ag ×4 at 0.5000 0.0000 0.0000; neighbours 6 F at 2.46 Å
P ×4 at 0.5000 0.5000 0.0000; neighbours 6 F at 1.60 Å
F ×24 at 0.1971 0.0000 0.0000; neighbours 1 P at 1.60 Å, 1 Ag at 2.46 Å
Volume 134.5 Å³ per formula unit, formation energy −2.430 eV/atom

Li4Co3Ni2Sn3O16
Space group P1 (No. 1), 28 atoms in the conventional cell
Cell: a = 5.867 Å, b = 5.881 Å, c = 9.194 Å, α = 90.12 °, β = 91.05 °, γ = 119.59 °
Li ×1 at 0.3345 0.6679 0.1213; neighbours 4 O at 1.88–2.00 Å
Li ×1 at 0.1191 0.2281 0.0355; neighbours 6 O at 1.79–2.43 Å
Li ×1 at 0.0311 0.0326 0.4977; neighbours 4 O at 1.73–1.95 Å
Li ×1 at 0.6499 0.3071 0.5996; neighbours 4 O at 1.92–2.04 Å
Co ×1 at 0.1617 0.3362 0.7804; neighbours 6 O at 1.88–2.01 Å
Co ×1 at 0.3423 0.1567 0.2835; neighbours 6 O at 1.89–2.00 Å
Co ×1 at 0.8300 0.1570 0.2854; neighbours 6 O at 1.88–1.94 Å
Ni ×1 at 0.3229 0.6561 0.5109; neighbours 6 O at 1.94–2.15 Å
Ni ×1 at 0.6584 0.3173 0.0138; neighbours 6 O at 1.93–2.10 Å
Sn ×1 at 0.1529 0.8200 0.7934; neighbours 6 O at 2.00–2.08 Å
Sn ×1 at 0.6570 0.8269 0.7945; neighbours 6 O at 1.99–2.13 Å
Sn ×1 at 0.8307 0.6550 0.2831; neighbours 6 O at 2.02–2.09 Å
O ×1 at 0.1766 0.8396 0.4004; neighbours 1 Li at 1.95 Å, 1 Ni at 1.95 Å, 1 Co at 1.96 Å, 1 Sn at 2.05 Å
O ×1 at 0.4623 0.9431 0.6514; neighbours 1 Li at 1.93 Å, 1 Ni at 1.94 Å, 2 Sn at 2.06–2.08 Å
O ×1 at 0.3184 0.6397 0.9059; neighbours 1 Co at 1.92 Å, 2 Li at 1.98–2.43 Å, 2 Sn at 2.03 Å
O ×1 at 0.9953 0.0096 0.6839; neighbours 1 Li at 1.73 Å, 1 Co at 1.88 Å, 2 Sn at 2.02 Å
O ×1 at 0.0061 0.0040 0.1831; neighbours 1 Li at 1.79 Å, 2 Co at 1.93 Å, 1 Sn at 2.02 Å
O ×1 at 0.6880 0.8516 0.3995; neighbours 1 Co at 1.89 Å, 1 Li at 1.95 Å, 1 Sn at 2.04 Å, 1 Ni at 2.15 Å
O ×1 at 0.0178 0.4943 0.6591; neighbours 1 Co at 1.89 Å, 1 Li at 1.94 Å, 1 Sn at 2.07 Å, 1 Ni at 2.09 Å
O ×1 at 0.4515 0.4988 0.6521; neighbours 1 Co at 1.92 Å, 1 Ni at 1.94 Å, 1 Li at 2.04 Å, 1 Sn at 2.13 Å
O ×1 at 0.8234 0.6568 0.9074; neighbours 2 Sn at 1.99 Å, 1 Ni at 2.00 Å
O ×1 at 0.1669 0.3292 0.3837; neighbours 1 Li at 1.86 Å, 2 Co at 1.92–2.00 Å, 1 Ni at 2.03 Å
O ×1 at 0.4950 0.4428 0.1522; neighbours 1 Co at 1.91 Å, 1 Ni at 1.96 Å, 2 Li at 1.99–2.18 Å, 1 Sn at 2.09 Å
O ×1 at 0.9499 0.4448 0.1513; neighbours 1 Ni at 1.93 Å, 1 Co at 1.94 Å, 2 Li at 2.00–2.24 Å, 1 Sn at 2.09 Å
O ×1 at 0.6627 0.3107 0.3909; neighbours 2 Co at 1.89 Å, 1 Li at 1.92 Å, 1 Sn at 2.03 Å
O ×1 at 0.3321 0.1729 0.8993; neighbours 1 Li at 1.92 Å, 1 Ni at 1.95 Å, 1 Co at 2.01 Å, 1 Sn at 2.04 Å
O ×1 at 0.5196 0.0250 0.1714; neighbours 1 Li at 1.88 Å, 2 Co at 1.88 Å, 1 Ni at 2.10 Å
O ×1 at 0.8436 0.1761 0.9013; neighbours 1 Li at 1.91 Å, 1 Ni at 1.97 Å, 1 Co at 1.99 Å, 1 Sn at 2.03 Å
Volume 275.8 Å³ per formula unit, formation energy −1.600 eV/atom

VCrMo2
Space group C2/m (No. 12), 8 atoms in the conventional cell
Cell: a = 5.303 Å, b = 8.537 Å, c = 2.657 Å, β = 109.63 °
V ×2 at 0.0000 0.0000 0.0000; neighbours 8 Mo at 2.63–3.04 Å, 4 Cr at 2.65–3.06 Å, 2 V at 2.66 Å
Cr ×2 at 0.5000 0.0000 0.0000; neighbours 8 Mo at 2.63–3.04 Å, 4 V at 2.65–3.06 Å, 2 Cr at 2.66 Å
Mo ×4 at 0.2500 0.7500 0.5000; neighbours 4 Cr at 2.63–3.04 Å, 4 V at 2.63–3.04 Å, 6 Mo at 2.65–3.06 Å
Volume 56.6 Å³ per formula unit, formation energy −0.034 eV/atom

Ca2InNbO6
Space group Fm-3m (No. 225), 40 atoms in the conventional cell
Cell: a = 8.053 Å
Ca ×8 at 0.7500 0.2500 0.7500; neighbours 12 O at 2.85 Å
Nb ×4 at 0.5000 0.5000 0.5000; neighbours 6 O at 1.95 Å
In ×4 at 0.5000 0.5000 0.0000; neighbours 6 O at 2.08 Å
O ×24 at 0.2579 0.0000 0.0000; neighbours 1 Nb at 1.95 Å, 1 In at 2.08 Å, 4 Ca at 2.85 Å
Volume 130.6 Å³ per formula unit, formation energy −2.766 eV/atom

* * *

## Relaxed crystal structure (±0.03 eV per atom)

### Fe3O5F
Space group P1 (No. 1), 18 atoms in the conventional cell
Cell: a = 5.413 Å, b = 5.419 Å, c = 7.035 Å, α = 71.02 °, β = 70.88 °, γ = 71.98 °
Fe ×1 at 0.3161 0.3339 0.1682; neighbours 5 O at 1.89–2.07 Å, 1 F at 2.05 Å
Fe ×1 at 0.6570 0.6649 0.3354; neighbours 6 O at 1.83–1.96 Å
Fe ×1 at 0.3452 0.3541 0.6672; neighbours 5 O at 1.82–1.93 Å, 1 F at 2.05 Å
Fe ×1 at 0.6674 0.6873 0.8329; neighbours 5 O at 1.88–2.01 Å, 1 F at 2.06 Å
Fe ×1 at 0.9895 0.9936 0.4902; neighbours 5 O at 1.85–1.92 Å, 1 F at 2.08 Å
Fe ×1 at 0.0213 0.9743 0.0096; neighbours 4 O at 1.86–2.00 Å, 2 F at 2.01 Å
O ×1 at 0.3457 0.9649 0.3350; neighbours 3 Fe at 1.87–1.95 Å
O ×1 at 0.0360 0.6508 0.6654; neighbours 3 Fe at 1.86–1.94 Å
O ×1 at 0.7623 0.7548 0.0508; neighbours 3 Fe at 1.83–2.00 Å
O ×1 at 0.4352 0.4409 0.3760; neighbours 3 Fe at 1.86–2.07 Å
O ×1 at 0.2412 0.2373 0.9489; neighbours 3 Fe at 1.82–1.99 Å
O ×1 at 0.5739 0.5798 0.6222; neighbours 3 Fe at 1.85–2.01 Å
O ×1 at 0.8783 0.8813 0.3051; neighbours 3 Fe at 1.84–1.92 Å
O ×1 at 0.6456 0.0469 0.6616; neighbours 3 Fe at 1.85–1.93 Å
O ×1 at 0.9568 0.3492 0.3388; neighbours 3 Fe at 1.86–1.96 Å
O ×1 at 0.3153 0.6857 0.9985; neighbours 3 Fe at 1.86–1.89 Å
F ×1 at 0.1055 0.1089 0.6973; neighbours 3 Fe at 2.02–2.08 Å
F ×1 at 0.7076 0.2913 0.9968; neighbours 3 Fe at 2.01–2.06 Å
Volume 89.8 Å³ per formula unit, formation energy -13.65 eV per formula unit

* * *

## Li4FeOF5 polymorphs (±7 meV/atom)

1) Cc, 103.6 Å³ per formula unit, relative energy 28 meV/atom
   Li: 1 O at 1.91–2.04 Å, 4 to 5 F at 1.92–2.25 Å
   Fe: 1 O at 1.78 Å, 5 F at 1.98–2.06 Å
   O: 1 Fe at 1.78 Å, 4 Li at 1.91–2.04 Å
   F: 1 Fe at 1.98–2.06 Å, 3 to 4 Li at 1.92–2.25 Å

2) P3_1, 103.4 Å³ per formula unit, relative energy 35 meV/atom
   Li: 4 to 5 F at 1.91–2.27 Å, 1 O at 1.94–2.05 Å
   Fe: 1 O at 1.77 Å, 5 F at 1.97–2.08 Å
   O: 1 Fe at 1.77 Å, 4 Li at 1.94–2.05 Å
   F: 3 to 4 Li at 1.91–2.27 Å, 1 Fe at 1.97–2.08 Å

3) Cm, 118.6 Å³ per formula unit, relative energy 0 meV/atom
   Li: 4 to 5 F at 1.75–2.37 Å, 0 to 1 O at 2.32 Å
   Fe: 2 F at 1.85–2.07 Å, 3 O at 1.89–1.92 Å
   O: 3 Fe at 1.89–1.92 Å, 0 to 1 Li at 2.32 Å
   F: 2 to 5 Li at 1.75–2.37 Å, 0 to 1 Fe at 1.85–2.07 Å